Relaxed crystal structures (calculated, from a machine-learned potential, ±0.03 eV per atom)

MgBr2O
Space group Pnma (No. 62), 16 atoms in the conventional cell
Cell: a = 7.490 Å, b = 3.909 Å, c = 12.067 Å
Mg ×4 at 0.7211 0.7500 0.9764
Br ×4 at 0.8521 0.2500 0.1219
Br ×4 at 0.5426 0.2500 0.8754
O ×4 at 0.9126 0.7500 0.8744
Volume 88.3 Å³ per formula unit, formation energy -4.51 eV per formula unit

---

MgBr2O4
Space group C2/m (No. 12), 14 atoms in the conventional cell
Cell: a = 16.199 Å, b = 3.187 Å, c = 4.146 Å, β = 99.87 °
Mg ×2 at 0.0000 0.5000 0.5000
Br ×4 at 0.8310 0.5000 0.8149
O ×4 at 0.9938 0.0000 0.1547
O ×4 at 0.6269 0.0000 0.5464
Volume 105.4 Å³ per formula unit, formation energy -3.71 eV per formula unit

---

MgBr2O2
Space group P-1 (No. 2), 5 atoms in the conventional cell
Cell: a = 3.792 Å, b = 4.399 Å, c = 6.255 Å, α = 88.18 °, β = 86.38 °, γ = 65.88 °
Mg ×1 at 0.0000 0.0000 0.0000
Br ×2 at 0.6782 0.7158 0.7279
O ×2 at 0.2958 0.6905 0.2087
Volume 95.0 Å³ per formula unit, formation energy -4.04 eV per formula unit

---

MgBr2O12
Space group Pa-3 (No. 205), 60 atoms in the conventional cell
Cell: a = 9.430 Å
Mg ×4 at 0.0000 0.0000 0.0000
Br ×8 at 0.2546 0.2546 0.2546
O ×24 at 0.0827 0.2639 0.2889
O ×24 at 0.9959 0.2730 0.5220
Volume 209.6 Å³ per formula unit, formation energy 11.45 eV per formula unit
Same arrangement of atoms: ZnBr2O12

---

MgP4Br12O4
Space group P1 (No. 1), 21 atoms in the conventional cell
Cell: a = 6.482 Å, b = 9.693 Å, c = 9.867 Å, α = 90.33 °, β = 96.30 °, γ = 91.55 °
Mg ×1 at 0.4982 0.2187 0.9921
P ×1 at 0.6271 0.7524 0.7079
P ×1 at 0.3695 0.2318 0.3095
P ×1 at 0.0668 0.2669 0.7558
P ×1 at 0.8979 0.7562 0.1981
Br ×1 at 0.2224 0.4227 0.3354
Br ×1 at 0.0601 0.8548 0.0438
Br ×1 at 0.8010 0.5568 0.1118
Br ×1 at 0.3141 0.0667 0.8076
Br ×1 at 0.8095 0.5781 0.6583
Br ×1 at 0.2023 0.0665 0.3948
Br ×1 at 0.6674 0.2507 0.4280
Br ×1 at 0.3300 0.4304 0.8789
Br ×1 at 0.8660 0.2148 0.0517
Br ×1 at 0.7964 0.9280 0.6326
Br ×1 at 0.6148 0.8680 0.2068
Br ×1 at 0.3481 0.7339 0.5670
O ×1 at 0.3867 0.2008 0.1646
O ×1 at 0.0688 0.2970 0.6106
O ×1 at 0.5940 0.7637 0.8510
O ×1 at 0.0213 0.7472 0.3311
Volume 616.0 Å³ per formula unit, formation energy -20.58 eV per formula unit

---

MgPb6Te4Br4O12
Space group P1 (No. 1), 27 atoms in the conventional cell
Cell: a = 5.707 Å, b = 8.856 Å, c = 11.786 Å, α = 78.68 °, β = 88.10 °, γ = 73.64 °
Mg ×1 at 0.9118 0.6058 0.0606
Te ×1 at 0.3584 0.2260 0.9139
Te ×1 at 0.5349 0.8738 0.0638
Te ×1 at 0.1413 0.7355 0.5993
Te ×1 at 0.9115 0.2424 0.4219
Pb ×1 at 0.7318 0.5275 0.7657
Pb ×1 at 0.3413 0.4339 0.2457
Pb ×1 at 0.9462 0.0605 0.7935
Pb ×1 at 0.0622 0.9016 0.2370
Pb ×1 at 0.3078 0.3220 0.6083
Pb ×1 at 0.6175 0.6682 0.3949
Br ×1 at 0.1785 0.6498 0.8975
Br ×1 at 0.8411 0.3410 0.0948
Br ×1 at 0.5447 0.9128 0.6775
Br ×1 at 0.5012 0.0535 0.3375
O ×1 at 0.0989 0.2963 0.7891
O ×1 at 0.5753 0.2679 0.7928
O ×1 at 0.8522 0.7536 0.1661
O ×1 at 0.3688 0.6763 0.2492
O ×1 at 0.2649 0.0327 0.9285
O ×1 at 0.6797 0.0443 0.9841
O ×1 at 0.1553 0.7896 0.4403
O ×1 at 0.9310 0.2200 0.5810
O ×1 at 0.9768 0.5755 0.6106
O ×1 at 0.4464 0.5765 0.6128
O ×1 at 0.0619 0.4089 0.3889
O ×1 at 0.5959 0.3899 0.3984
Volume 560.3 Å³ per formula unit, formation energy -31.00 eV per formula unit

---

Tl2MgPb16Br18O8
Space group P1 (No. 1), 45 atoms in the conventional cell
Cell: a = 8.188 Å, b = 12.180 Å, c = 12.626 Å, α = 91.88 °, β = 90.82 °, γ = 91.60 °
Mg ×1 at 0.0391 0.4489 0.5532
Tl ×1 at 0.6818 0.2293 0.2313
Tl ×1 at 0.3694 0.7446 0.7366
Pb ×1 at 0.8047 0.6618 0.0052
Pb ×1 at 0.3561 0.8137 0.3771
Pb ×1 at 0.1874 0.3134 0.9857
Pb ×1 at 0.6385 0.6145 0.2940
Pb ×1 at 0.6507 0.8911 0.1888
Pb ×1 at 0.6750 0.2101 0.6279
Pb ×1 at 0.1956 0.1517 0.5326
Pb ×1 at 0.8413 0.0124 0.8275
Pb ×1 at 0.3761 0.3878 0.7233
Pb ×1 at 0.1554 0.5274 0.2983
Pb ×1 at 0.8196 0.8374 0.4754
Pb ×1 at 0.3805 0.1010 0.8031
Pb ×1 at 0.3477 0.6955 0.1032
Pb ×1 at 0.1749 0.9792 0.1614
Pb ×1 at 0.6704 0.3052 0.9009
Pb ×1 at 0.8316 0.5270 0.7184
Br ×1 at 0.8926 0.1205 0.0361
Br ×1 at 0.1230 0.8627 0.9591
Br ×1 at 0.1072 0.5199 0.8846
Br ×1 at 0.5226 0.5526 0.9148
Br ×1 at 0.3930 0.4148 0.1591
Br ×1 at 0.3091 0.3871 0.4612
Br ×1 at 0.1080 0.6507 0.5191
Br ×1 at 0.1346 0.9429 0.6314
Br ×1 at 0.6017 0.9412 0.6240
Br ×1 at 0.0273 0.2300 0.7618
Br ×1 at 0.8965 0.0427 0.3692
Br ×1 at 0.4141 0.0818 0.3713
Br ×1 at 0.8706 0.4585 0.1217
Br ×1 at 0.5984 0.6345 0.5539
Br ×1 at 0.4128 0.1166 0.0612
Br ×1 at 0.8376 0.3728 0.4185
Br ×1 at 0.6003 0.8645 0.9232
Br ×1 at 0.9954 0.7531 0.2398
O ×1 at 0.6278 0.8027 0.3473
O ×1 at 0.3745 0.8619 0.1975
O ×1 at 0.3915 0.2852 0.8705
O ×1 at 0.6509 0.3670 0.7311
O ×1 at 0.6532 0.1419 0.8007
O ×1 at 0.3650 0.6472 0.2851
O ×1 at 0.6235 0.7074 0.1352
O ×1 at 0.3979 0.2048 0.6510
Volume 1258.0 Å³ per formula unit, formation energy -45.66 eV per formula unit

---

Tl2MgPb16Br18O8
Space group P1 (No. 1), 45 atoms in the conventional cell
Cell: a = 8.214 Å, b = 12.352 Å, c = 12.358 Å, α = 90.44 °, β = 90.91 °, γ = 90.19 °
Mg ×1 at 0.3865 0.7023 0.8405
Tl ×1 at 0.3265 0.7683 0.3207
Tl ×1 at 0.6598 0.2494 0.7449
Pb ×1 at 0.1723 0.3269 0.0037
Pb ×1 at 0.6412 0.1955 0.3824
Pb ×1 at 0.8236 0.6659 0.9634
Pb ×1 at 0.3515 0.3890 0.2982
Pb ×1 at 0.3464 0.1136 0.1865
Pb ×1 at 0.3523 0.8031 0.5995
Pb ×1 at 0.8285 0.8348 0.5147
Pb ×1 at 0.1807 0.9783 0.8157
Pb ×1 at 0.6498 0.6101 0.6798
Pb ×1 at 0.8287 0.4739 0.3303
Pb ×1 at 0.1741 0.1739 0.4763
Pb ×1 at 0.6469 0.8879 0.7963
Pb ×1 at 0.6386 0.3051 0.1041
Pb ×1 at 0.8224 0.0271 0.1594
Pb ×1 at 0.3220 0.7090 0.0723
Pb ×1 at 0.1776 0.5148 0.6682
Br ×1 at 0.0940 0.8880 0.0258
Br ×1 at 0.8743 0.1360 0.9500
Br ×1 at 0.8724 0.4584 0.8591
Br ×1 at 0.3965 0.4475 0.8737
Br ×1 at 0.6166 0.5658 0.1257
Br ×1 at 0.6034 0.6219 0.4238
Br ×1 at 0.8765 0.3632 0.5375
Br ×1 at 0.8825 0.0403 0.6246
Br ×1 at 0.4070 0.0662 0.6154
Br ×1 at 0.0069 0.7472 0.7459
Br ×1 at 0.1001 0.9741 0.3609
Br ×1 at 0.6155 0.9366 0.3587
Br ×1 at 0.0959 0.5260 0.1252
Br ×1 at 0.4051 0.3719 0.5637
Br ×1 at 0.5976 0.8769 0.0540
Br ×1 at 0.0958 0.6197 0.4655
Br ×1 at 0.4008 0.1332 0.9218
Br ×1 at 0.9940 0.2504 0.2419
O ×1 at 0.3661 0.2061 0.3502
O ×1 at 0.6193 0.1442 0.1970
O ×1 at 0.6291 0.7038 0.8431
O ×1 at 0.3754 0.6405 0.6905
O ×1 at 0.3748 0.8548 0.7861
O ×1 at 0.6226 0.3568 0.2889
O ×1 at 0.3636 0.2962 0.1343
O ×1 at 0.6270 0.7955 0.6298
Volume 1253.8 Å³ per formula unit, formation energy -47.37 eV per formula unit